Crystal structure (calculated, ±0.7 kcal/mol per atom)

Mg14CuYO16
Space group Pmmm (No. 47), 32 atoms in the conventional cell
Cell: a = 4.257 Å, b = 8.527 Å, c = 8.570 Å
Y ×1 at 0.0000 0.5000 0.0000; neighbours 6 O at 2.13–2.22 Å
Mg ×1 at 0.0000 0.0000 0.0000; neighbours 6 O at 2.04–2.13 Å
Mg ×1 at 0.0000 0.0000 0.5000; neighbours 6 O at 1.98–2.16 Å
Mg ×2 at 0.5000 0.5000 0.2689; neighbours 6 O at 1.98–2.30 Å
Mg ×2 at 0.5000 0.0000 0.2541; neighbours 6 O at 2.11–2.18 Å
Mg ×2 at 0.5000 0.7625 0.0000; neighbours 6 O at 2.03–2.24 Å
Mg ×2 at 0.5000 0.7486 0.5000; neighbours 6 O at 2.12–2.15 Å
Mg ×4 at 0.0000 0.7541 0.2620; neighbours 6 O at 2.04–2.25 Å
Cu ×1 at 0.0000 0.5000 0.5000; neighbours 6 O at 2.13–2.29 Å
O ×2 at 0.0000 0.7605 0.0000; neighbours 5 Mg at 2.04–2.25 Å, 1 Y at 2.22 Å
O ×2 at 0.0000 0.7683 0.5000; neighbours 5 Mg at 1.98–2.13 Å, 1 Cu at 2.29 Å
O ×4 at 0.5000 0.7492 0.2491; neighbours 6 Mg at 2.13–2.15 Å
O ×1 at 0.5000 0.5000 0.0000; neighbours 2 Y at 2.13 Å, 4 Mg at 2.24–2.30 Å
O ×1 at 0.5000 0.5000 0.5000; neighbours 4 Mg at 1.98–2.12 Å, 2 Cu at 2.13 Å
O ×1 at 0.5000 0.0000 0.0000; neighbours 6 Mg at 2.03–2.18 Å
O ×1 at 0.5000 0.0000 0.5000; neighbours 6 Mg at 2.11–2.14 Å
O ×2 at 0.0000 0.5000 0.2503; neighbours 4 Mg at 2.13–2.17 Å, 1 Cu at 2.14 Å, 1 Y at 2.14 Å
O ×2 at 0.0000 0.0000 0.2477; neighbours 6 Mg at 2.10–2.16 Å
Volume 311.1 Å³ per formula unit, formation energy -2195 kcal/mol